# X2LiTlBr6 in Fm-3m (No. 225): X = K, Rb and Cs (computed, ±0.7 kcal/mol per atom)

K2LiTlBr6: a 10.676 Å; volume per formula unit 304.2 Å³; X–Br distance 3.77 Å; formation energy -307 kcal/mol. Rb2LiTlBr6: a 10.718 Å; volume per formula unit 307.8 Å³; X–Br distance 3.79 Å; formation energy -318 kcal/mol. Cs2LiTlBr6: a 10.812 Å; volume per formula unit 316.0 Å³; X–Br distance 3.82 Å; formation energy -333 kcal/mol.

# Cs2LiYT6 in Fm-3m (No. 225): T = F, Cl and I (±0.03 eV/atom)

| compound | a (Å) | volume per formula unit (Å³) | shortest distance from T (Å) | energy of formation (eV/atom) |
| --- | --- | --- | --- | --- |
| Cs2LiYF6 | 8.744 | 167.1 | 2.17 | -3.607 |
| Cs2LiYCl6 | 10.353 | 277.5 | 2.56 | -2.504 |
| Cs2LiYI6 | 11.793 | 410.0 | 2.92 | -1.684 |

# T2Mo3O10 in C2/c (No. 15): T = K, Rb and Cs (±3 kJ/mol per atom)

| compound | a (Å) | b (Å) | c (Å) | β (°) | T–O distance (Å) | energy of formation (kJ/mol) |
| --- | --- | --- | --- | --- | --- | --- |
| K2Mo3O10 | 13.914 | 7.770 | 8.842 | 99.4 | 2.69 | -3070 |
| Rb2Mo3O10 | 14.047 | 8.001 | 9.148 | 98.3 | 2.86 | -3079 |
| Cs2Mo3O10 | 14.382 | 8.338 | 9.422 | 97.3 | 3.05 | -3100 |